## Relaxed crystal structure (calculated, ±0.03 eV per atom)

Ni2Fe3SnP6O24
Space group P1 (No. 1), 36 atoms in the conventional cell
Cell: a = 8.309 Å, b = 8.385 Å, c = 8.444 Å, α = 60.50 °, β = 61.21 °, γ = 61.12 °
Fe ×1 at 0.8555 0.8546 0.8582; neighbours 6 O at 1.90–2.07 Å
Fe ×1 at 0.6411 0.6460 0.6452; neighbours 6 O at 1.82–2.09 Å
Fe ×1 at 0.3554 0.3591 0.3561; neighbours 6 O at 1.89–2.06 Å
Ni ×1 at 0.9990 0.9945 0.9954; neighbours 6 O at 2.05–2.20 Å
Ni ×1 at 0.5034 0.5002 0.4953; neighbours 6 O at 2.04–2.18 Å
Sn ×1 at 0.1438 0.1427 0.1414; neighbours 6 O at 1.96–2.08 Å
P ×1 at 0.2547 0.9531 0.5508; neighbours 4 O at 1.49–1.57 Å
P ×1 at 0.9488 0.5470 0.2522; neighbours 4 O at 1.50–1.54 Å
P ×1 at 0.5523 0.2560 0.9531; neighbours 4 O at 1.50–1.57 Å
P ×1 at 0.7487 0.0422 0.4593; neighbours 4 O at 1.50–1.56 Å
P ×1 at 0.4574 0.7487 0.0470; neighbours 4 O at 1.50–1.57 Å
P ×1 at 0.0421 0.4591 0.7466; neighbours 4 O at 1.50–1.56 Å
O ×1 at 0.8816 0.5018 0.6754; neighbours 1 P at 1.54 Å, 1 Fe at 1.84 Å
O ×1 at 0.6796 0.8803 0.5013; neighbours 1 P at 1.54 Å, 1 Fe at 1.82 Å
O ×1 at 0.9418 0.7435 0.0892; neighbours 1 P at 1.54 Å, 1 Fe at 2.02 Å, 1 Ni at 2.06 Å
O ×1 at 0.5003 0.6822 0.8901; neighbours 1 P at 1.51 Å, 1 Fe at 1.92 Å
O ×1 at 0.9839 0.3907 0.1849; neighbours 1 P at 1.53 Å, 1 Sn at 1.96 Å
O ×1 at 0.7489 0.5622 0.4072; neighbours 1 P at 1.53 Å, 1 Ni at 2.04 Å, 1 Fe at 2.09 Å
O ×1 at 0.7485 0.0956 0.9343; neighbours 1 P at 1.53 Å, 1 Ni at 2.05 Å, 1 Fe at 2.07 Å
O ×1 at 0.5657 0.4222 0.7524; neighbours 1 P at 1.57 Å, 1 Fe at 1.91 Å, 1 Ni at 2.18 Å
O ×1 at 0.8282 0.9938 0.6090; neighbours 1 P at 1.50 Å, 1 Fe at 1.90 Å
O ×1 at 0.4171 0.7508 0.5672; neighbours 1 P at 1.57 Å, 1 Fe at 1.92 Å, 1 Ni at 2.16 Å
O ×1 at 0.9059 0.0536 0.2580; neighbours 1 P at 1.56 Å, 1 Sn at 2.06 Å, 1 Ni at 2.20 Å
O ×1 at 0.6048 0.8303 0.0062; neighbours 1 P at 1.50 Å, 1 Fe at 1.90 Å
O ×1 at 0.3917 0.1981 0.9771; neighbours 1 P at 1.53 Å, 1 Sn at 1.98 Å
O ×1 at 0.0938 0.9368 0.7446; neighbours 1 P at 1.53 Å, 1 Fe at 2.04 Å, 1 Ni at 2.09 Å
O ×1 at 0.5902 0.2395 0.4459; neighbours 1 P at 1.53 Å, 1 Fe at 2.04 Å, 1 Ni at 2.13 Å
O ×1 at 0.1952 0.9836 0.3905; neighbours 1 P at 1.52 Å, 1 Sn at 1.98 Å
O ×1 at 0.4430 0.5897 0.2456; neighbours 1 P at 1.54 Å, 1 Fe at 2.02 Å, 1 Ni at 2.09 Å
O ×1 at 0.2527 0.9080 0.0592; neighbours 1 P at 1.57 Å, 1 Sn at 2.05 Å, 1 Ni at 2.12 Å
O ×1 at 0.2402 0.4456 0.5898; neighbours 1 P at 1.53 Å, 1 Fe at 2.06 Å, 1 Ni at 2.13 Å
O ×1 at 0.9943 0.6087 0.8244; neighbours 1 P at 1.50 Å, 1 Fe at 1.91 Å
O ×1 at 0.5049 0.3187 0.1129; neighbours 1 P at 1.50 Å, 1 Fe at 1.92 Å
O ×1 at 0.0525 0.2558 0.9063; neighbours 1 P at 1.56 Å, 1 Sn at 2.08 Å, 1 Ni at 2.14 Å
O ×1 at 0.3248 0.1099 0.5043; neighbours 1 P at 1.49 Å, 1 Fe at 1.90 Å
O ×1 at 0.1082 0.4955 0.3235; neighbours 1 P at 1.50 Å, 1 Fe at 1.89 Å
Volume 424.9 Å³ per formula unit, formation energy -76.12 eV per formula unit